## Relaxed crystal structures (computed, from a machine-learned potential, ±0.05 eV per atom)

AlGa3N4
Space group Pm (No. 6), 8 atoms in the conventional cell
Cell: a = 5.129 Å, b = 3.161 Å, c = 5.474 Å, β = 90.04 °
Al ×1 at 0.0007 0.5000 0.6672; neighbours 4 N at 1.89 Å
Ga ×1 at 0.4995 0.5000 0.3351; neighbours 4 N at 1.93–1.95 Å
Ga ×1 at 0.4996 0.0000 0.8315; neighbours 4 N at 1.93–1.96 Å
Ga ×1 at 0.0000 0.0000 0.1663; neighbours 4 N at 1.94 Å
N ×1 at 0.1192 0.5000 0.3407; neighbours 1 Al at 1.89 Å, 3 Ga at 1.94 Å
N ×1 at 0.1171 0.0000 0.8258; neighbours 2 Al at 1.90 Å, 2 Ga at 1.96 Å
N ×1 at 0.6200 0.0000 0.1662; neighbours 4 Ga at 1.93–1.95 Å
N ×1 at 0.6316 0.5000 0.6672; neighbours 1 Al at 1.89 Å, 3 Ga at 1.94 Å
Volume 88.8 Å³ per formula unit, formation energy −7.32 eV per formula unit

Ho11In6Ge4
Space group I4/mmm (No. 139), 84 atoms in the conventional cell
Cell: a = 11.353 Å, c = 16.018 Å
Ho ×16 at 0.7499 0.5000 0.1860; neighbours 3 Ge at 3.02–3.18 Å, 4 In at 3.31–3.38 Å, 10 Ho at 3.57–4.51 Å
Ho ×16 at 0.3469 0.0000 0.8982; neighbours 3 Ge at 2.94 Å, 4 In at 3.04–3.31 Å, 9 Ho at 3.26–4.77 Å
Ho ×8 at 0.8323 0.8323 0.5000; neighbours 4 Ge at 2.79–3.31 Å, 3 In at 3.27–3.40 Å, 10 Ho at 3.66–4.11 Å
Ho ×4 at 0.5000 0.5000 0.3310; neighbours 8 In at 3.31–3.40 Å, 1 Ge at 3.37 Å, 8 Ho at 3.67–4.08 Å
In ×16 at 0.7062 0.7062 0.3293; neighbours 2 In at 2.90–3.01 Å, 8 Ho at 3.04–3.40 Å
In ×8 at 0.6285 0.6285 0.5000; neighbours 4 In at 2.92–3.01 Å, 7 Ho at 3.27–3.40 Å
Ge ×8 at 0.0000 0.6529 0.5000; neighbours 8 Ho at 2.79–3.18 Å
Ge ×4 at 0.5000 0.5000 0.1203; neighbours 9 Ho at 3.03–3.37 Å
Ge ×4 at 0.5000 0.0000 0.7500; neighbours 8 Ho at 2.94–3.02 Å
Volume 516.2 Å³ per formula unit, formation energy −16.65 eV per formula unit

KLiZn3O4
Space group Cm (No. 8), 18 atoms in the conventional cell
Cell: a = 11.501 Å, b = 3.314 Å, c = 8.069 Å, β = 134.44 °
K ×2 at 0.0063 0.0000 0.0006; neighbours 8 O at 2.80–2.97 Å
Li ×2 at 0.3185 0.5000 0.1886; neighbours 4 O at 1.92–2.20 Å
Zn ×2 at 0.6994 0.5000 0.8425; neighbours 4 O at 1.96–1.98 Å
Zn ×2 at 0.3668 0.0000 0.5344; neighbours 4 O at 1.92–2.19 Å
Zn ×2 at 0.6247 0.0000 0.4434; neighbours 4 O at 1.89–2.07 Å
O ×2 at 0.2596 0.5000 0.3614; neighbours 1 Li at 1.93 Å, 3 Zn at 1.95–2.07 Å, 2 K at 2.80 Å
O ×2 at 0.7330 0.5000 0.6356; neighbours 4 Zn at 1.96–2.19 Å, 2 K at 2.89 Å
O ×2 at 0.5941 0.0000 0.8165; neighbours 3 Zn at 1.92–1.98 Å, 1 Li at 2.20 Å, 2 K at 2.84 Å
O ×2 at 0.3976 0.0000 0.1771; neighbours 2 Zn at 1.89–1.97 Å, 2 Li at 1.92 Å, 2 K at 2.97 Å
Volume 109.8 Å³ per formula unit, formation energy −16.47 eV per formula unit

TmS2
Space group P-1 (No. 2), 6 atoms in the conventional cell
Cell: a = 3.980 Å, b = 5.273 Å, c = 7.034 Å, α = 69.68 °, β = 76.78 °, γ = 88.48 °
Tm ×2 at 0.6992 0.1665 0.6873; neighbours 8 S at 2.65–3.62 Å
S ×2 at 0.3019 0.2883 0.4106; neighbours 4 Tm at 2.65–2.72 Å
S ×2 at 0.9044 0.8004 0.0270; neighbours 1 S at 2.13 Å, 4 Tm at 2.78–3.62 Å
Volume 67.3 Å³ per formula unit, formation energy −5.90 eV per formula unit

Na5Zr2F13
Space group C2/m (No. 12), 40 atoms in the conventional cell
Cell: a = 11.682 Å, b = 5.642 Å, c = 9.024 Å, β = 93.29 °
Na ×4 at 0.1927 0.0000 0.8887; neighbours 7 F at 2.17–2.52 Å
Na ×4 at 0.3359 0.0000 0.4269; neighbours 6 F at 2.30–2.54 Å
Na ×2 at 0.0000 0.0000 0.5000; neighbours 8 F at 2.35–2.47 Å
Zr ×4 at 0.4182 0.5000 0.7810; neighbours 7 F at 1.98–2.14 Å
F ×8 at 0.1475 0.2110 0.3934; neighbours 1 Zr at 2.08 Å, 3 Na at 2.30–2.51 Å
F ×8 at 0.4459 0.2826 0.2689; neighbours 1 Zr at 2.08 Å, 3 Na at 2.43–2.54 Å
F ×2 at 0.5000 0.5000 0.0000; neighbours 2 Zr at 2.14 Å, 2 Na at 2.52 Å
F ×8 at 0.1752 0.7708 0.1111; neighbours 1 Zr at 1.98 Å, 2 Na at 2.17–2.41 Å
Volume 296.9 Å³ per formula unit, formation energy −68.43 eV per formula unit

Li3Fe4B4O12
Space group P1 (No. 1), 46 atoms in the conventional cell
Cell: a = 5.139 Å, b = 8.965 Å, c = 11.136 Å, α = 67.29 °, β = 77.03 °, γ = 89.94 °
Li ×1 at 0.9717 0.9525 0.4285; neighbours 4 O at 1.92–2.04 Å
Li ×1 at 0.7126 0.7224 0.8974; neighbours 4 O at 1.92–2.09 Å
Li ×1 at 0.5155 0.5003 0.6568; neighbours 4 O at 1.85–2.12 Å
Li ×1 at 0.7390 0.7580 0.1591; neighbours 4 O at 1.88–2.09 Å
Li ×1 at 0.2111 0.2178 0.9068; neighbours 4 O at 1.88–2.09 Å
Li ×1 at 0.2358 0.2555 0.1602; neighbours 4 O at 1.87–2.02 Å
Fe ×1 at 0.9723 0.6331 0.3854; neighbours 5 O at 1.94–2.25 Å
Fe ×1 at 0.7287 0.0637 0.8772; neighbours 5 O at 1.90–2.09 Å
Fe ×1 at 0.5091 0.8491 0.6349; neighbours 5 O at 1.96–2.20 Å
Fe ×1 at 0.7533 0.4408 0.1302; neighbours 5 O at 1.95–2.18 Å
Fe ×1 at 0.2331 0.5586 0.8809; neighbours 5 O at 1.96–2.19 Å
Fe ×1 at 0.4831 0.1535 0.3846; neighbours 5 O at 1.90–2.19 Å
Fe ×1 at 0.0373 0.3387 0.6257; neighbours 5 O at 1.91–2.34 Å
Fe ×1 at 0.2453 0.9290 0.1400; neighbours 5 O at 2.00–2.26 Å
B ×1 at 0.9859 0.3080 0.3749; neighbours 3 O at 1.35–1.39 Å
B ×1 at 0.7266 0.3924 0.8790; neighbours 3 O at 1.37–1.40 Å
B ×1 at 0.5292 0.1872 0.6337; neighbours 3 O at 1.35–1.39 Å
B ×1 at 0.7647 0.1097 0.1231; neighbours 3 O at 1.37–1.39 Å
B ×1 at 0.4818 0.8271 0.3712; neighbours 3 O at 1.34–1.41 Å
B ×1 at 0.2217 0.8961 0.8820; neighbours 3 O at 1.37–1.39 Å
B ×1 at 0.0133 0.6769 0.6304; neighbours 3 O at 1.36–1.39 Å
B ×1 at 0.2729 0.6060 0.1228; neighbours 3 O at 1.37–1.39 Å
O ×1 at 0.9537 0.8935 0.8867; neighbours 1 B at 1.37 Å, 1 Fe at 1.90 Å, 1 Li at 1.92 Å
O ×1 at 0.8840 0.2750 0.8555; neighbours 1 B at 1.40 Å, 1 Li at 1.90 Å, 2 Fe at 1.96–2.34 Å
O ×1 at 0.8318 0.5063 0.9142; neighbours 1 B at 1.38 Å, 1 Li at 1.98 Å, 2 Fe at 2.03–2.18 Å
O ×1 at 0.8881 0.8132 0.6229; neighbours 1 B at 1.36 Å, 1 Fe at 1.96 Å, 1 Li at 1.98 Å
O ×1 at 0.8987 0.5590 0.6004; neighbours 1 B at 1.39 Å, 1 Li at 1.93 Å, 2 Fe at 2.04–2.16 Å
O ×1 at 0.7558 0.1515 0.6840; neighbours 1 B at 1.39 Å, 2 Fe at 1.96–2.02 Å
O ×1 at 0.7455 0.3284 0.3366; neighbours 1 B at 1.38 Å, 2 Fe at 1.90–2.11 Å
O ×1 at 0.4674 0.3905 0.8680; neighbours 1 B at 1.37 Å, 2 Li at 1.88–2.12 Å, 1 Fe at 1.96 Å
O ×1 at 0.3754 0.7865 0.8474; neighbours 1 B at 1.38 Å, 1 Li at 1.96 Å, 2 Fe at 2.04–2.15 Å
O ×1 at 0.5829 0.9372 0.4154; neighbours 1 B at 1.41 Å, 2 Fe at 1.93–2.20 Å, 1 Li at 2.04 Å
O ×1 at 0.6376 0.7160 0.3478; neighbours 1 B at 1.34 Å, 1 Li at 1.93 Å, 1 Fe at 1.94 Å
O ×1 at 0.3415 0.0099 0.9145; neighbours 1 B at 1.39 Å, 1 Li at 1.96 Å, 2 Fe at 1.96–2.26 Å
O ×1 at 0.6524 0.9994 0.0841; neighbours 1 B at 1.39 Å, 2 Fe at 2.07–2.09 Å, 1 Li at 2.09 Å
O ×1 at 0.3990 0.3149 0.6417; neighbours 1 B at 1.35 Å, 1 Li at 1.85 Å, 1 Fe at 1.91 Å
O ×1 at 0.4434 0.0889 0.5778; neighbours 1 B at 1.38 Å, 2 Fe at 1.96–2.04 Å
O ×1 at 0.5993 0.2083 0.1693; neighbours 1 B at 1.39 Å, 1 Li at 1.93 Å, 2 Fe at 2.08–2.19 Å
O ×1 at 0.5454 0.6276 0.1047; neighbours 1 B at 1.37 Å, 2 Li at 1.88–2.09 Å, 1 Fe at 1.95 Å
O ×1 at 0.2586 0.6560 0.6652; neighbours 1 B at 1.39 Å, 1 Li at 1.93 Å, 2 Fe at 2.03–2.19 Å
O ×1 at 0.2268 0.8409 0.3483; neighbours 1 B at 1.39 Å, 1 Li at 1.92 Å, 2 Fe at 2.12 Å
O ×1 at 0.0827 0.4106 0.4206; neighbours 1 B at 1.35 Å, 2 Fe at 1.99–2.08 Å
O ×1 at 0.1259 0.1804 0.3621; neighbours 1 B at 1.39 Å, 1 Fe at 1.91 Å, 2 Li at 1.98–2.02 Å
O ×1 at 0.1636 0.4836 0.0966; neighbours 1 B at 1.39 Å, 1 Li at 1.95 Å, 2 Fe at 2.07–2.17 Å
O ×1 at 0.1090 0.7094 0.1619; neighbours 1 B at 1.38 Å, 1 Li at 1.95 Å, 2 Fe at 2.00–2.25 Å
O ×1 at 0.0351 0.1218 0.1128; neighbours 1 B at 1.37 Å, 2 Li at 1.87–2.09 Å, 1 Fe at 2.00 Å
Volume 229.6 Å³ per formula unit, formation energy −50.93 eV per formula unit

Nb3Fe8Si
Space group P3m1 (No. 156), 12 atoms in the conventional cell
Cell: a = 4.796 Å, c = 7.750 Å
Nb ×1 at 0.6667 0.3333 0.4444; neighbours 12 Fe at 2.74–2.82 Å, 3 Si at 2.89 Å, 1 Nb at 2.94 Å
Nb ×1 at 0.6667 0.3333 0.0644; neighbours 12 Fe at 2.79 Å, 4 Nb at 2.94–2.98 Å
Nb ×1 at 0.0000 0.0000 0.9239; neighbours 12 Fe at 2.75–2.89 Å, 1 Si at 2.89 Å, 3 Nb at 2.98 Å
Fe ×1 at 0.3333 0.6667 0.5006; neighbours 6 Fe at 2.38 Å, 3 Si at 2.80 Å, 3 Nb at 2.80 Å
Fe ×1 at 0.3333 0.6667 0.0059; neighbours 6 Fe at 2.38–2.43 Å, 6 Nb at 2.81–2.84 Å
Fe ×3 at 0.5019 0.0039 0.7501; neighbours 6 Fe at 2.37–2.43 Å, 4 Nb at 2.74–2.79 Å, 2 Si at 2.85 Å
Fe ×3 at 0.1632 0.3265 0.2529; neighbours 6 Fe at 2.35–2.45 Å, 1 Si at 2.68 Å, 5 Nb at 2.81–2.89 Å
Si ×1 at 0.0000 0.0000 0.5516; neighbours 12 Fe at 2.68–2.85 Å, 4 Nb at 2.89 Å
Volume 154.4 Å³ per formula unit, formation energy −1.04 eV per formula unit

K2OsCl4O2
Space group I4/mmm (No. 139), 18 atoms in the conventional cell
Cell: a = 6.961 Å, c = 8.367 Å
K ×4 at 0.5000 0.0000 0.7500; neighbours 8 Cl at 3.23 Å, 4 O at 3.50 Å
Os ×2 at 0.0000 0.0000 0.0000; neighbours 2 O at 1.74 Å, 4 Cl at 2.39 Å
Cl ×8 at 0.7572 0.7572 0.0000; neighbours 1 Os at 2.39 Å, 4 K at 3.23 Å
O ×4 at 0.0000 0.0000 0.7921; neighbours 1 Os at 1.74 Å, 4 K at 3.50 Å
Volume 202.7 Å³ per formula unit, formation energy −13.00 eV per formula unit